# Relaxed crystal structures (calculated, ±0.7 kcal/mol per atom)

MgCo4S8
Space group P1 (No. 1), 13 atoms in the conventional cell
Cell: a = 6.366 Å, b = 6.366 Å, c = 7.705 Å, α = 66.30 °, β = 65.95 °, γ = 89.98 °
Mg ×1 at 0.1255 0.3729 0.2507; neighbours 4 S at 2.44 Å
Co ×1 at 0.0621 0.5707 0.8623; neighbours 5 S at 2.14–2.23 Å
Co ×1 at 0.9293 0.4365 0.6395; neighbours 5 S at 2.14–2.23 Å
Co ×1 at 0.9297 0.9223 0.6386; neighbours 5 S at 2.14–2.23 Å
Co ×1 at 0.5765 0.5705 0.8627; neighbours 5 S at 2.14–2.23 Å
S ×1 at 0.7428 0.2170 0.5618; neighbours 2 Co at 2.23 Å, 1 Mg at 2.45 Å
S ×1 at 0.7626 0.2908 0.9776; neighbours 3 Co at 2.14–2.22 Å
S ×1 at 0.7618 0.7351 0.5245; neighbours 3 Co at 2.14–2.23 Å
S ×1 at 0.7628 0.7394 0.9770; neighbours 3 Co at 2.14–2.23 Å
S ×1 at 0.2102 0.7352 0.5241; neighbours 3 Co at 2.14–2.22 Å
S ×1 at 0.2801 0.7560 0.9419; neighbours 2 Co at 2.23 Å, 1 Mg at 2.45 Å
S ×1 at 0.2847 0.3091 0.9329; neighbours 2 Co at 2.23 Å, 1 Mg at 2.44 Å
S ×1 at 0.1919 0.2146 0.5663; neighbours 2 Co at 2.23 Å, 1 Mg at 2.44 Å
Volume 256.1 Å³ per formula unit, formation energy -109 kcal/mol

K2RuBr6
Space group I4/mmm (No. 139), 18 atoms in the conventional cell
Cell: a = 7.206 Å, c = 10.157 Å
K ×4 at 0.0000 0.5000 0.2500; neighbours 12 Br at 3.60 Å
Ru ×2 at 0.5000 0.5000 0.5000; neighbours 6 Br at 2.47 Å
Br ×8 at 0.7427 0.2573 0.5000; neighbours 1 Ru at 2.47 Å, 4 K at 3.60 Å
Br ×4 at 0.0000 0.0000 0.7566; neighbours 1 Ru at 2.47 Å, 4 K at 3.60 Å
Volume 263.7 Å³ per formula unit, formation energy -219 kcal/mol
Same arrangement of atoms: Tl2MoCl6, Rb2UBr6, Cs2UBr6, Cs2VCl6

# Relaxed crystal structure (±1.2 kcal/mol per atom)

### PbSiN2
Space group Pbca (No. 61), 64 atoms in the conventional cell
Cell: a = 5.089 Å, b = 11.022 Å, c = 15.174 Å
Si ×8 at 0.2209 0.4901 0.6879
Si ×8 at 0.3109 0.7501 0.5615
Pb ×8 at 0.2270 0.4754 0.9326
Pb ×8 at 0.3646 0.7298 0.8162
N ×8 at 0.1098 0.9800 0.7869
N ×8 at 0.1455 0.7692 0.9602
N ×8 at 0.1729 0.8740 0.6177
N ×8 at 0.2523 0.6265 0.6297
Volume 53.2 Å³ per formula unit, formation energy -36 kcal/mol